## Crystal structures of LiNbO3 (computed, ±7 meV/atom)

1) P2_1/c, 59.2 Å³ per formula unit, relative energy 35 meV/atom
   Li: 5 O at 1.89–2.31 Å
   Nb: 6 O at 1.80–2.25 Å
   O: 1 to 3 Nb at 1.80–2.25 Å, 1 to 3 Li at 1.89–2.31 Å
2) C2/m, 58.7 Å³ per formula unit, relative energy 70 meV/atom
   Li: 6 O at 2.06–2.41 Å
   Nb: 6 O at 1.94–2.03 Å
   O: 2 Nb at 1.94–2.03 Å, 2 Li at 2.06–2.41 Å
3) C2/c, 58.9 Å³ per formula unit, relative energy 62 meV/atom
   Li: 4 to 6 O at 1.96–2.28 Å
   Nb: 6 O at 1.87–2.11 Å
   O: 2 Nb at 1.87–2.11 Å, 1 to 2 Li at 1.96–2.28 Å
4) R-3, 54.8 Å³ per formula unit, relative energy 30 meV/atom
   Li: 6 O at 2.12–2.25 Å
   Nb: 6 O at 1.88–2.12 Å
   O: 2 Nb at 1.88–2.12 Å, 2 Li at 2.12–2.25 Å
5) P1, 53.8 Å³ per formula unit, relative energy 125 meV/atom
   Li: 3 to 6 O at 1.84–2.48 Å
   Nb: 6 O at 1.77–2.39 Å
   O: 2 Nb at 1.77–2.39 Å, 1 to 3 Li at 1.84–2.48 Å
6) R3c, 52.2 Å³ per formula unit, relative energy 0 meV/atom
   Li: 6 O at 2.03–2.24 Å
   Nb: 6 O at 1.87–2.13 Å
   O: 2 Nb at 1.87–2.13 Å, 2 Li at 2.03–2.24 Å

* * *

## Crystal structures of Li3NbO4

1) I-43m, 73.1 Å³ per formula unit, energy above the lowest 0 meV/atom; a = 8.362 Å
   Li (0.121, 0.606, 0.121): 6 O at 2.04–2.35 Å
   Nb (0.360, 0.360, 0.640): 6 O at 1.87–2.15 Å
   O (0.623, 0.863, 0.623): 1 Nb at 1.87 Å, 5 Li at 2.04–2.15 Å
   O (0.887, 0.887, 0.887): 3 Nb at 2.15 Å, 3 Li at 2.35 Å
2) Cm, 72.4 Å³ per formula unit, energy above the lowest 64 meV/atom; a = 5.788 Å, b = 5.786 Å, c = 5.199 Å, β = 123.7 °
   Li (0.001, 0.252, 0.500): 6 O at 2.01–2.22 Å
   Li (0.951, 0.500, 0.918): 5 O at 1.99–2.12 Å
   Nb (0.486, 0.500, 0.014): 6 O at 1.87–2.15 Å
   O (0.304, 0.500, 0.583): 1 Nb at 1.87 Å, 4 Li at 2.04–2.11 Å
   O (0.739, 0.500, 0.459): 1 Nb at 1.93 Å, 5 Li at 1.99–2.09 Å
   O (0.758, 0.248, 0.013): 2 Nb at 1.95–2.15 Å, 4 Li at 2.05–2.22 Å

* * *

## Crystal structures of Li2NbO3 (±4 kJ/mol)

A) C2/m, 63.2 Å³ per formula unit, energy above the lowest 230.7 kJ/mol
   Li: 4 O at 1.91–2.08 Å
   Nb: 6 O at 2.02–2.11 Å, 2 Nb at 2.89 Å
   O: 3 Nb at 2.02–2.11 Å, 1 Li at 2.08 Å
   O: 6 Li at 1.91–1.95 Å
B) P-1, 55.5 Å³ per formula unit, energy above the lowest 0.0 kJ/mol
   Li: 6 O at 1.99–2.39 Å
   Li: 5 O at 1.99–2.15 Å
   Nb: 6 O at 1.93–2.20 Å, 1 Nb at 2.66 Å
   O: 4 Li at 1.99–2.23 Å, 2 Nb at 2.04–2.08 Å
   O: 2 Nb at 1.93–2.20 Å, 3 Li at 2.00–2.11 Å
   O: 4 Li at 1.99–2.06 Å, 2 Nb at 2.13 Å
   O: 2 Nb at 2.03 Å, 4 Li at 2.15–2.39 Å